Crystal structures (computed, ±0.07 eV/atom)

Ba
Space group P6/mmm (No. 191), 1 atoms in the conventional cell
Cell: a = 4.223 Å, c = 3.884 Å
Ba ×1 at 0.0000 0.0000 0.0000; neighbours 8 Ba at 3.88–4.22 Å
Volume 60.0 Å³ per formula unit, formation energy 0.187 eV/atom

LaUN2
Space group R-3m (No. 166), 12 atoms in the conventional cell
Cell: a = 3.538 Å, c = 17.749 Å
La ×3 at 0.3333 0.6667 0.6667; neighbours 6 N at 2.69 Å
U ×3 at 0.6667 0.3333 0.8333; neighbours 6 N at 2.37 Å
N ×6 at 0.0000 0.0000 0.7651; neighbours 3 U at 2.37 Å, 3 La at 2.69 Å
Volume 64.1 Å³ per formula unit, formation energy -1.524 eV/atom